Relaxed crystal structures (computed, ±0.7 kcal/mol per atom)

### Na6MgCo2O6
Space group P1 (No. 1), 15 atoms in the conventional cell
Cell: a = 5.935 Å, b = 5.997 Å, c = 6.021 Å, α = 118.75 °, β = 90.51 °, γ = 90.59 °
Na ×1 at 0.5925 0.4860 0.3569; neighbours 4 O at 2.24–2.35 Å
Na ×1 at 0.5892 0.7849 0.9187; neighbours 4 O at 2.28–2.38 Å
Na ×1 at 0.9189 0.1001 0.2437; neighbours 6 O at 2.33–2.94 Å
Na ×1 at 0.9552 0.8948 0.6434; neighbours 6 O at 2.39–2.79 Å
Na ×1 at 0.9162 0.5359 0.0722; neighbours 5 O at 2.33–2.51 Å
Na ×1 at 0.3034 0.1809 0.9983; neighbours 4 O at 2.31–2.37 Å
Mg ×1 at 0.1397 0.4913 0.6538; neighbours 4 O at 1.96–1.99 Å
Co ×1 at 0.3219 0.8314 0.3086; neighbours 4 O at 1.99–2.02 Å
Co ×1 at 0.6128 0.1922 0.6579; neighbours 4 O at 1.95–2.06 Å
O ×1 at 0.2025 0.5509 0.3641; neighbours 1 Mg at 1.98 Å, 1 Co at 1.99 Å, 5 Na at 2.34–2.94 Å
O ×1 at 0.8063 0.4554 0.6486; neighbours 1 Co at 1.97 Å, 1 Mg at 1.99 Å, 5 Na at 2.24–2.79 Å
O ×1 at 0.1987 0.7974 0.9859; neighbours 1 Mg at 1.98 Å, 1 Co at 1.99 Å, 5 Na at 2.34–2.79 Å
O ×1 at 0.7010 0.1690 0.9593; neighbours 1 Co at 1.95 Å, 6 Na at 2.29–2.39 Å
O ×1 at 0.2669 0.1727 0.6118; neighbours 1 Mg at 1.96 Å, 2 Co at 2.01–2.06 Å, 3 Na at 2.31–2.89 Å
O ×1 at 0.6622 0.8572 0.3371; neighbours 2 Co at 2.02 Å, 5 Na at 2.32–2.45 Å
Volume 187.9 Å³ per formula unit, formation energy -562 kcal/mol

### Mn2AlO4
Space group P2_1/c (No. 14), 28 atoms in the conventional cell
Cell: a = 4.887 Å, b = 10.279 Å, c = 7.659 Å, β = 126.34 °
Mn ×2 at 0.5000 0.5000 0.0000; neighbours 6 O at 1.93–2.24 Å
Mn ×2 at 0.0000 0.5000 0.5000; neighbours 6 O at 1.94–2.25 Å
Mn ×4 at 0.2065 0.2776 0.2361; neighbours 6 O at 2.11–2.39 Å
Al ×4 at 0.6665 0.0877 0.2436; neighbours 4 O at 1.73–1.79 Å
O ×4 at 0.4757 0.0658 0.7267; neighbours 1 Al at 1.79 Å, 3 Mn at 1.93–2.25 Å
O ×4 at 0.0048 0.0867 0.2281; neighbours 1 Al at 1.73 Å, 3 Mn at 1.95–2.24 Å
O ×4 at 0.2690 0.1443 0.0153; neighbours 1 Al at 1.77 Å, 3 Mn at 1.94–2.33 Å
O ×4 at 0.7122 0.1543 0.4724; neighbours 1 Al at 1.77 Å, 3 Mn at 1.97–2.39 Å
Volume 77.5 Å³ per formula unit, formation energy -406 kcal/mol

---

Relaxed crystal structures (±1.2 kcal/mol per atom)

### BiN6Br7F4
Space group P2_1 (No. 4), 72 atoms in the conventional cell
Cell: a = 11.981 Å, b = 11.985 Å, c = 11.993 Å, β = 90.02 °
Bi ×2 at 0.2498 0.9999 0.5001
Bi ×2 at 0.2499 0.5003 0.9998
Br ×2 at 0.9782 0.7661 0.5241
Br ×2 at 0.5216 0.7341 0.0243
Br ×2 at 0.9840 0.4752 0.2287
Br ×2 at 0.4837 0.5248 0.2712
Br ×2 at 0.2743 0.7716 0.2342
Br ×2 at 0.7744 0.2281 0.2661
Br ×2 at 0.5212 0.2338 0.4754
Br ×2 at 0.9789 0.2660 0.9755
Br ×2 at 0.5163 0.5243 0.7720
Br ×2 at 0.0161 0.4760 0.7278
Br ×2 at 0.2257 0.2287 0.7659
Br ×2 at 0.7256 0.7716 0.7339
Br ×2 at 0.7503 0.4999 1.0000
Br ×2 at 0.7500 0.9999 0.5000
N ×2 at 0.7690 0.3851 0.6867
N ×2 at 0.7315 0.1144 0.1874
N ×2 at 0.3639 0.3121 0.0181
N ×2 at 0.8642 0.6876 0.4813
N ×2 at 0.4378 0.9816 0.6148
N ×2 at 0.9377 0.0183 0.8856
N ×2 at 0.7319 0.6141 0.3118
N ×2 at 0.7679 0.8860 0.8120
N ×2 at 0.1346 0.6869 0.9811
N ×2 at 0.6351 0.3125 0.5182
N ×2 at 0.0627 0.0185 0.3856
N ×2 at 0.5621 0.9819 0.1140
F ×2 at 0.1451 0.8954 0.6045
F ×2 at 0.3541 0.6055 0.1041
F ×2 at 0.3542 0.1042 0.3952
F ×2 at 0.1453 0.3963 0.8949
F ×2 at 0.8444 0.5940 0.9048
F ×2 at 0.6552 0.9060 0.4054
F ×2 at 0.6562 0.4059 0.0951
F ×2 at 0.8449 0.0939 0.5946
Volume 430.5 Å³ per formula unit, formation energy 340 kcal/mol

### Nd2PtGe6
Space group Amm2 (No. 38), 18 atoms in the conventional cell
Cell: a = 4.137 Å, b = 4.063 Å, c = 21.998 Å
Nd ×2 at 0.0000 0.5000 0.2789
Nd ×2 at 0.0000 0.0000 0.1147
Ge ×2 at 0.0000 0.0000 0.4949
Ge ×2 at 0.0000 0.0000 0.3829
Ge ×2 at 0.5000 0.5000 0.4936
Ge ×2 at 0.5000 0.5000 0.3816
Ge ×2 at 0.5000 0.5000 0.1677
Ge ×2 at 0.5000 0.0000 0.2357
Pt ×2 at 0.5000 0.5000 0.0571
Volume 184.9 Å³ per formula unit, formation energy -130 kcal/mol

### Ba5La3Ga4O16
Space group P1 (No. 1), 28 atoms in the conventional cell
Cell: a = 5.912 Å, b = 7.375 Å, c = 10.108 Å, α = 88.70 °, β = 89.15 °, γ = 88.03 °
Ba ×1 at 0.2580 0.8453 0.6759
Ba ×1 at 0.7459 0.1629 0.8277
Ba ×1 at 0.7353 0.6547 0.1618
Ba ×1 at 0.2302 0.3451 0.3278
Ba ×1 at 0.2418 0.9900 0.0485
La ×1 at 0.7614 0.0071 0.4611
La ×1 at 0.7173 0.5013 0.5485
La ×1 at 0.2384 0.4909 0.9434
Ga ×1 at 0.2278 0.7720 0.3401
Ga ×1 at 0.7475 0.2333 0.1683
Ga ×1 at 0.7646 0.7032 0.8269
Ga ×1 at 0.2433 0.2922 0.6626
O ×1 at 0.2646 0.6556 0.1831
O ×1 at 0.7031 0.3427 0.3298
O ×1 at 0.7492 0.8499 0.6745
O ×1 at 0.2291 0.1679 0.8227
O ×1 at 0.1219 0.0136 0.3123
O ×1 at 0.7905 0.9874 0.2092
O ×1 at 0.8711 0.4789 0.7740
O ×1 at 0.3695 0.5106 0.6997
O ×1 at 0.9964 0.6795 0.4399
O ×1 at 0.5113 0.2829 0.0581
O ×1 at 0.0005 0.7741 0.9275
O ×1 at 0.4874 0.1946 0.5648
O ×1 at 0.4922 0.7627 0.4321
O ×1 at 0.9978 0.3255 0.0886
O ×1 at 0.5085 0.7379 0.9276
O ×1 at 0.9952 0.2382 0.5633
Volume 440.3 Å³ per formula unit, formation energy -1898 kcal/mol

### LiMnSiO4
Space group Pna2_1 (No. 33), 28 atoms in the conventional cell
Cell: a = 9.464 Å, b = 6.848 Å, c = 4.938 Å
Li ×4 at 0.8152 0.0287 0.2468
Mn ×4 at 0.8852 0.5264 0.1879
Si ×4 at 0.9079 0.2344 0.7610
O ×4 at 0.9236 0.7982 0.2135
O ×4 at 0.8700 0.2629 0.0789
O ×4 at 0.8077 0.0736 0.6267
O ×4 at 0.9026 0.4603 0.6311
Volume 80.0 Å³ per formula unit, formation energy -409 kcal/mol